# Relaxed crystal structures (computed, ±0.05 eV per atom)

Tb2AuAs3
Space group P-1 (No. 2), 6 atoms in the conventional cell
Cell: a = 3.182 Å, b = 3.853 Å, c = 11.742 Å, α = 90.20 °, β = 93.99 °, γ = 90.01 °
Tb ×2 at 0.9305 0.0019 0.1632
As ×2 at 0.5350 0.4967 0.7057
As ×1 at 0.5000 0.5000 0.0000
Au ×1 at 0.5000 0.5000 0.5000
Volume 143.6 Å³ per formula unit, formation energy -4.17 eV per formula unit

---

Na2AuAsF6
Space group Fm-3m (No. 225), 40 atoms in the conventional cell
Cell: a = 8.809 Å
Na ×8 at 0.2500 0.7500 0.7500
As ×4 at 0.0000 0.0000 0.5000
Au ×4 at 0.0000 0.5000 0.5000
F ×24 at 0.7283 0.0000 0.0000
Volume 170.9 Å³ per formula unit, formation energy -17.85 eV per formula unit

---

Nd3GaO6
Space group Cmc2_1 (No. 36), 40 atoms in the conventional cell
Cell: a = 9.134 Å, b = 11.466 Å, c = 5.545 Å
Nd ×4 at 0.0000 0.6048 0.0738
Nd ×8 at 0.3069 0.3938 0.0333
Ga ×4 at 0.0000 0.8079 0.4971
O ×4 at 0.0000 0.7854 0.8253
O ×4 at 0.0000 0.9578 0.3656
O ×8 at 0.1593 0.4864 0.3017
O ×8 at 0.8457 0.2614 0.8282
Volume 145.2 Å³ per formula unit, formation energy -34.29 eV per formula unit

---

Rb2MgBi2O5
Space group Cm (No. 8), 20 atoms in the conventional cell
Cell: a = 11.458 Å, b = 4.358 Å, c = 7.770 Å, β = 100.53 °
Rb ×2 at 0.6325 0.5000 0.9598
Rb ×2 at 0.1721 0.0000 0.4279
Mg ×2 at 0.4685 0.0000 0.5825
Bi ×2 at 0.3215 0.5000 0.7731
Bi ×2 at 0.3835 0.5000 0.2613
O ×2 at 0.6434 0.0000 0.6697
O ×2 at 0.2074 0.5000 0.1908
O ×2 at 0.4236 0.5000 0.5626
O ×2 at 0.3494 0.0000 0.7396
O ×2 at 0.3991 0.0000 0.3327
Volume 190.7 Å³ per formula unit, formation energy -16.27 eV per formula unit

---

Li4V3P8O29
Space group P1 (No. 1), 88 atoms in the conventional cell
Cell: a = 9.499 Å, b = 9.519 Å, c = 14.356 Å, α = 88.11 °, β = 88.32 °, γ = 60.67 °
Li: neighbours 3 to 5 O at 1.86–2.42 Å
V: neighbours 6 O at 1.76–2.01 Å
P: neighbours 4 O at 1.45–1.61 Å
O: neighbours 1 to 2 P at 1.45–1.61 Å, 0 to 3 Li at 1.86–2.42 Å, 0 to 1 V at 1.76–2.01 Å
Volume 565.4 Å³ per formula unit, formation energy -106.70 eV per formula unit

---

Yb3Pb
Space group P6_3/mmc (No. 194), 8 atoms in the conventional cell
Cell: a = 7.047 Å, c = 5.615 Å
Yb ×6 at 0.3426 0.1713 0.7500
Pb ×2 at 0.6667 0.3333 0.2500
Volume 120.7 Å³ per formula unit, formation energy -1.76 eV per formula unit